# Relaxed crystal structures (computed, from a machine-learned potential, ±0.03 eV per atom)

### KSr4B3O9
Space group Ama2 (No. 40), 68 atoms in the conventional cell
Cell: a = 10.980 Å, b = 11.909 Å, c = 6.855 Å
K ×4 at 0.7500 0.5832 0.3278; neighbours 10 O at 2.84–3.37 Å
Sr ×8 at 0.5296 0.7851 0.9289; neighbours 8 O at 2.50–2.62 Å
Sr ×4 at 0.0000 0.0000 0.2822; neighbours 9 O at 2.54–2.91 Å
Sr ×4 at 0.7500 0.8541 0.5623; neighbours 8 O at 2.53–2.65 Å
B ×4 at 0.7500 0.6246 0.7561; neighbours 3 O at 1.36–1.40 Å
B ×4 at 0.7500 0.8296 0.1409; neighbours 3 O at 1.37–1.39 Å
B ×4 at 0.0000 0.5000 0.2123; neighbours 3 O at 1.37–1.39 Å
O ×4 at 0.7500 0.8538 0.9452; neighbours 1 B at 1.37 Å, 3 Sr at 2.56–2.62 Å, 1 K at 2.85 Å
O ×8 at 0.8585 0.8133 0.2421; neighbours 1 B at 1.39 Å, 4 Sr at 2.50–2.73 Å, 1 K at 3.05 Å
O ×8 at 0.0254 0.5983 0.1118; neighbours 1 B at 1.39 Å, 4 Sr at 2.55–2.62 Å, 1 K at 3.37 Å
O ×8 at 0.1415 0.8341 0.1757; neighbours 1 B at 1.40 Å, 4 Sr at 2.56–2.65 Å, 1 K at 2.84 Å
O ×4 at 0.2500 0.9549 0.3993; neighbours 1 B at 1.36 Å, 3 Sr at 2.53–2.91 Å, 1 K at 2.97 Å
O ×4 at 0.5000 0.0000 0.9122; neighbours 1 B at 1.37 Å, 3 Sr at 2.54–2.58 Å, 2 K at 2.97 Å
Volume 224.1 Å³ per formula unit, formation energy -52.75 eV per formula unit

### KTaB2O6
Space group Pmn2_1 (No. 31), 20 atoms in the conventional cell
Cell: a = 7.376 Å, b = 3.915 Å, c = 9.169 Å
K ×2 at 0.5000 0.5281 0.1399; neighbours 10 O at 2.81–3.53 Å
Ta ×2 at 0.0000 0.2039 0.2445; neighbours 6 O at 1.82–2.09 Å
B ×4 at 0.6666 0.0143 0.4556; neighbours 3 O at 1.35–1.40 Å
O ×4 at 0.8089 0.1694 0.3903; neighbours 1 B at 1.35 Å, 1 Ta at 1.95 Å, 2 K at 2.94–3.53 Å
O ×2 at 0.0000 0.6691 0.2433; neighbours 2 Ta at 1.82–2.09 Å
O ×4 at 0.1847 0.1468 0.0852; neighbours 1 B at 1.35 Å, 1 Ta at 2.01 Å, 2 K at 2.81–3.40 Å
O ×2 at 0.0000 0.9607 0.8833; neighbours 2 B at 1.40 Å, 2 K at 2.94–3.00 Å
Volume 132.4 Å³ per formula unit, formation energy -28.26 eV per formula unit

### K3Ta3B2O12
Space group P-62m (No. 189), 20 atoms in the conventional cell
Cell: a = 8.769 Å, c = 3.890 Å
K ×3 at 0.4050 0.0000 0.0000; neighbours 13 O at 2.76–3.14 Å
Ta ×3 at 0.7537 0.0000 0.5000; neighbours 6 O at 1.94–2.02 Å
B ×2 at 0.3333 0.6667 0.5000; neighbours 3 O at 1.36 Å
O ×6 at 0.8135 0.4964 0.5000; neighbours 1 B at 1.36 Å, 1 Ta at 2.02 Å, 4 K at 2.90–3.14 Å
O ×3 at 0.7370 0.0000 0.0000; neighbours 2 Ta at 1.95 Å, 3 K at 2.91–3.12 Å
O ×3 at 0.1816 0.0000 0.5000; neighbours 2 Ta at 1.94 Å, 2 K at 2.76 Å
Volume 259.1 Å³ per formula unit, formation energy -57.83 eV per formula unit

### K3Y3B4O12
Space group P2_1/c (No. 14), 176 atoms in the conventional cell
Cell: a = 10.515 Å, b = 17.366 Å, c = 13.804 Å, β = 110.67 °
K ×4 at 0.9176 0.8275 0.0961; neighbours 9 O at 2.70–3.48 Å
K ×4 at 0.9097 0.1777 0.5949; neighbours 8 O at 2.60–3.18 Å
K ×4 at 0.7005 0.4678 0.6009; neighbours 10 O at 2.58–3.48 Å
K ×4 at 0.3933 0.7107 0.5399; neighbours 8 O at 2.67–3.11 Å
K ×4 at 0.7074 0.5357 0.0999; neighbours 9 O at 2.69–3.14 Å
K ×4 at 0.6068 0.7115 0.9545; neighbours 8 O at 2.63–3.07 Å
Y ×4 at 0.7073 0.8469 0.2474; neighbours 7 O at 2.17–2.68 Å
Y ×4 at 0.2890 0.8552 0.2493; neighbours 7 O at 2.17–2.66 Å
Y ×4 at 0.8325 0.5154 0.3889; neighbours 7 O at 2.15–2.42 Å
Y ×4 at 0.4749 0.6196 0.2373; neighbours 8 O at 2.25–2.71 Å
Y ×4 at 0.0001 0.1550 0.2546; neighbours 7 O at 2.22–2.40 Å
Y ×4 at 0.8438 0.4863 0.8797; neighbours 8 O at 2.24–2.52 Å
B ×4 at 0.7691 0.8057 0.7813; neighbours 3 O at 1.36–1.40 Å
B ×4 at 0.5017 0.9546 0.2467; neighbours 3 O at 1.37 Å
B ×4 at 0.6216 0.6189 0.4844; neighbours 3 O at 1.37–1.39 Å
B ×4 at 0.6131 0.3847 0.9808; neighbours 3 O at 1.37 Å
B ×4 at 0.9989 0.4617 0.2415; neighbours 3 O at 1.37 Å
B ×4 at 0.8829 0.8773 0.4984; neighbours 3 O at 1.35–1.39 Å
B ×4 at 0.7670 0.2971 0.7800; neighbours 3 O at 1.37–1.38 Å
B ×4 at 0.1318 0.6164 0.4824; neighbours 3 O at 1.34–1.39 Å
O ×4 at 0.3522 0.2191 0.2157; neighbours 1 B at 1.36 Å, 2 Y at 2.41–2.43 Å, 1 K at 2.81 Å
O ×4 at 0.6550 0.3643 0.0841; neighbours 1 B at 1.38 Å, 1 Y at 2.17 Å, 4 K at 2.73–3.11 Å
O ×4 at 0.0491 0.9474 0.9525; neighbours 1 B at 1.38 Å, 2 Y at 2.23–2.41 Å, 2 K at 3.00–3.48 Å
O ×4 at 0.1400 0.2498 0.2291; neighbours 1 B at 1.40 Å, 2 Y at 2.27–2.32 Å, 2 K at 2.78–3.01 Å
O ×4 at 0.8099 0.6190 0.2838; neighbours 1 B at 1.37 Å, 2 Y at 2.27–2.33 Å, 1 K at 2.79 Å
O ×4 at 0.5000 0.8705 0.9057; neighbours 1 B at 1.37 Å, 1 Y at 2.25 Å, 3 K at 2.68–2.97 Å
O ×4 at 0.2750 0.0764 0.0286; neighbours 1 B at 1.38 Å, 1 Y at 2.15 Å, 2 K at 2.67–2.72 Å
O ×4 at 0.9903 0.9230 0.4986; neighbours 1 B at 1.38 Å, 2 Y at 2.24–2.40 Å, 1 K at 2.60 Å
O ×4 at 0.3562 0.1528 0.9202; neighbours 1 B at 1.39 Å, 1 Y at 2.17 Å, 4 K at 2.69–3.26 Å
O ×4 at 0.2347 0.3911 0.0867; neighbours 1 B at 1.39 Å, 2 Y at 2.28–2.39 Å, 2 K at 2.63–3.12 Å
O ×4 at 0.8611 0.2551 0.2700; neighbours 1 B at 1.38 Å, 2 Y at 2.30–2.33 Å, 2 K at 2.72–2.89 Å
O ×4 at 0.5111 0.8615 0.5867; neighbours 1 B at 1.37 Å, 1 Y at 2.27 Å, 3 K at 2.69–2.87 Å
O ×4 at 0.2251 0.6120 0.5826; neighbours 1 B at 1.39 Å, 2 Y at 2.23–2.36 Å, 3 K at 2.67–3.47 Å
O ×4 at 0.9872 0.5328 0.1964; neighbours 1 B at 1.37 Å, 2 Y at 2.22–2.38 Å, 2 K at 2.77–3.48 Å
O ×4 at 0.5020 0.3752 0.2527; neighbours 1 B at 1.38 Å, 2 Y at 2.23–2.25 Å, 2 K at 3.07 Å
O ×4 at 0.8986 0.4337 0.2750; neighbours 1 B at 1.38 Å, 2 Y at 2.32–2.40 Å, 3 K at 2.81–3.18 Å
O ×4 at 0.3033 0.5749 0.0590; neighbours 1 B at 1.38 Å, 2 Y at 2.27–2.60 Å, 2 K at 2.89–3.06 Å
O ×4 at 0.8679 0.3268 0.5837; neighbours 1 B at 1.34 Å, 1 Y at 2.30 Å, 3 K at 2.62–3.07 Å
O ×4 at 0.2117 0.8747 0.7239; neighbours 1 B at 1.37 Å, 3 Y at 2.36–2.71 Å, 1 K at 2.78 Å
O ×4 at 0.3820 0.0085 0.7514; neighbours 1 B at 1.37 Å, 3 Y at 2.46–2.68 Å, 1 K at 2.58 Å
O ×4 at 0.6505 0.2317 0.2886; neighbours 1 B at 1.37 Å, 2 Y at 2.31–2.35 Å, 1 K at 2.75 Å
O ×4 at 0.1133 0.4211 0.2458; neighbours 1 B at 1.38 Å, 2 Y at 2.26–2.52 Å, 3 K at 2.83–3.02 Å
O ×4 at 0.3878 0.9955 0.2440; neighbours 1 B at 1.38 Å, 3 Y at 2.42–2.66 Å, 1 K at 2.77 Å
O ×4 at 0.8857 0.6734 0.0736; neighbours 1 B at 1.35 Å, 1 Y at 2.27 Å, 3 K at 2.70–3.14 Å
Volume 294.8 Å³ per formula unit, formation energy -68.63 eV per formula unit

### K3YB2O6
Space group Pnnm (No. 58), 24 atoms in the conventional cell
Cell: a = 6.764 Å, b = 9.330 Å, c = 5.508 Å
K ×4 at 0.2296 0.8318 0.5000; neighbours 9 O at 2.74–3.38 Å
K ×2 at 0.5000 0.0000 0.0000; neighbours 6 O at 2.70–2.76 Å
Y ×2 at 0.5000 0.5000 0.5000; neighbours 6 O at 2.24 Å
B ×4 at 0.7627 0.8345 0.5000; neighbours 3 O at 1.38 Å
O ×8 at 0.2987 0.5960 0.2171; neighbours 1 B at 1.38 Å, 1 Y at 2.25 Å, 4 K at 2.70–3.22 Å
O ×4 at 0.1929 0.8048 0.0000; neighbours 1 B at 1.38 Å, 1 Y at 2.24 Å, 4 K at 2.76–3.38 Å
Volume 173.8 Å³ per formula unit, formation energy -33.61 eV per formula unit

### KZnB3O6
Space group P-1 (No. 2), 22 atoms in the conventional cell
Cell: a = 6.708 Å, b = 6.903 Å, c = 7.032 Å, α = 63.17 °, β = 71.96 °, γ = 69.06 °
K ×2 at 0.7418 0.2067 0.4204; neighbours 9 O at 2.63–3.15 Å
Zn ×2 at 0.3257 0.1464 0.8729; neighbours 4 O at 1.89–2.03 Å
B ×2 at 0.2445 0.3168 0.4345; neighbours 3 O at 1.33–1.41 Å
B ×2 at 0.2973 0.6817 0.1687; neighbours 3 O at 1.35–1.39 Å
B ×2 at 0.0965 0.4936 0.0944; neighbours 4 O at 1.45–1.50 Å
O ×2 at 0.1413 0.4170 0.9152; neighbours 2 B at 1.49 Å, 1 Zn at 1.93 Å, 1 K at 2.78 Å
O ×2 at 0.2799 0.1454 0.6210; neighbours 1 B at 1.33 Å, 1 Zn at 1.89 Å, 2 K at 2.63–3.08 Å
O ×2 at 0.3707 0.8600 0.1215; neighbours 1 B at 1.35 Å, 2 Zn at 1.96–2.03 Å, 1 K at 2.93 Å
O ×2 at 0.8016 0.3287 0.9673; neighbours 2 B at 1.36–1.45 Å, 1 K at 2.84 Å
O ×2 at 0.1382 0.3117 0.2987; neighbours 2 B at 1.38–1.45 Å, 2 K at 2.78–3.15 Å
O ×2 at 0.3241 0.5045 0.3676; neighbours 2 B at 1.39 Å, 2 K at 2.83 Å
Volume 133.5 Å³ per formula unit, formation energy -28.10 eV per formula unit